## Isostructural Sr2LBiO6, L = Sc, Ti, Cr and Ni, Fm-3m (No. 225) (calculated, ±3 kJ/mol per atom)

- Sr2ScBiO6: a 8.190 Å, formation energy -2606 kJ/mol
- Sr2TiBiO6: a 8.181 Å, formation energy -2487 kJ/mol
- Sr2CrBiO6: a 8.009 Å, formation energy -2183 kJ/mol
- Sr2NiBiO6: a 7.952 Å, formation energy -1825 kJ/mol